# Relaxed crystal structures (calculated, ±1.2 kcal/mol per atom)

LiTi2P3O12
Space group P-1 (No. 2), 72 atoms in the conventional cell
Cell: a = 8.329 Å, b = 8.768 Å, c = 14.390 Å, α = 105.95 °, β = 90.01 °, γ = 118.07 °
Li ×2 at 0.3521 0.9116 0.5936; neighbours 4 O at 1.94–2.13 Å
Li ×2 at 0.7727 0.8669 0.8452; neighbours 5 O at 1.96–2.48 Å
Ti ×2 at 0.7857 0.5690 0.9312; neighbours 6 O at 1.87–2.01 Å
Ti ×2 at 0.4589 0.9365 0.8243; neighbours 6 O at 1.88–2.01 Å
Ti ×2 at 0.2887 0.5693 0.4288; neighbours 6 O at 1.88–2.01 Å
Ti ×2 at 0.0305 0.0701 0.6776; neighbours 6 O at 1.87–2.04 Å
P ×2 at 0.0111 0.7496 0.7664; neighbours 4 O at 1.52–1.53 Å
P ×2 at 0.5192 0.7534 0.2687; neighbours 4 O at 1.51–1.55 Å
P ×2 at 0.5938 0.7542 0.6268; neighbours 4 O at 1.52–1.54 Å
P ×2 at 0.9085 0.2464 0.8769; neighbours 4 O at 1.52 Å
P ×2 at 0.4855 0.2534 0.0183; neighbours 4 O at 1.51–1.54 Å
P ×2 at 0.9806 0.2487 0.5132; neighbours 4 O at 1.52–1.54 Å
O ×2 at 0.2115 0.7961 0.7609; neighbours 1 P at 1.53 Å, 1 Ti at 1.89 Å
O ×2 at 0.4182 0.1065 0.9180; neighbours 1 P at 1.54 Å, 1 Ti at 1.88 Å
O ×2 at 0.4969 0.0785 0.7329; neighbours 1 P at 1.55 Å, 1 Ti at 1.98 Å, 1 Li at 2.08 Å
O ×2 at 0.4438 0.7408 0.5585; neighbours 1 P at 1.53 Å, 1 Li at 1.94 Å, 1 Ti at 2.01 Å
O ×2 at 0.8902 0.5753 0.6830; neighbours 1 P at 1.53 Å, 1 Ti at 1.88 Å
O ×2 at 0.3931 0.5848 0.1858; neighbours 1 P at 1.51 Å, 1 Ti at 1.93 Å
O ×2 at 0.9578 0.7199 0.8633; neighbours 1 P at 1.52 Å, 1 Ti at 1.92 Å, 1 Li at 2.48 Å
O ×2 at 0.4709 0.7319 0.3684; neighbours 1 P at 1.53 Å, 1 Ti at 1.93 Å
O ×2 at 0.5526 0.7926 0.7324; neighbours 1 P at 1.54 Å, 1 Ti at 1.99 Å, 1 Li at 2.17 Å
O ×2 at 0.7282 0.0808 0.8797; neighbours 1 P at 1.53 Å, 1 Ti at 2.01 Å, 1 Li at 2.01 Å
O ×2 at 0.8120 0.2640 0.5446; neighbours 1 P at 1.53 Å, 1 Ti at 1.96 Å, 1 Li at 2.13 Å
O ×2 at 0.3203 0.2640 0.0589; neighbours 1 P at 1.53 Å, 1 Li at 1.96 Å, 1 Ti at 2.01 Å
O ×2 at 0.4054 0.4266 0.4017; neighbours 1 P at 1.53 Å, 1 Ti at 1.88 Å
O ×2 at 0.8918 0.4178 0.9036; neighbours 1 P at 1.52 Å, 1 Ti at 1.87 Å
O ×2 at 0.7775 0.9059 0.6171; neighbours 1 P at 1.52 Å, 1 Ti at 1.93 Å
O ×2 at 0.7187 0.7953 0.2635; neighbours 1 P at 1.53 Å, 1 Ti at 1.90 Å
O ×2 at 0.9010 0.0993 0.4133; neighbours 1 P at 1.54 Å, 1 Ti at 1.99 Å, 1 Li at 2.07 Å
O ×2 at 0.9619 0.2134 0.7745; neighbours 1 P at 1.53 Å, 1 Ti at 1.89 Å
O ×2 at 0.1311 0.4274 0.5047; neighbours 1 P at 1.52 Å, 1 Ti at 1.92 Å
O ×2 at 0.6253 0.4349 0.0083; neighbours 1 P at 1.51 Å, 1 Ti at 1.91 Å
O ×2 at 0.0545 0.2672 0.9503; neighbours 1 P at 1.52 Å, 1 Ti at 1.90 Å
O ×2 at 0.0251 0.0965 0.2383; neighbours 1 P at 1.53 Å, 1 Li at 2.02 Å, 1 Ti at 2.04 Å
O ×2 at 0.0593 0.1957 0.5870; neighbours 1 P at 1.53 Å, 1 Ti at 1.87 Å
O ×2 at 0.5718 0.2017 0.0901; neighbours 1 P at 1.53 Å, 1 Ti at 1.89 Å
Volume 220.3 Å³ per formula unit, formation energy -1169 kcal/mol

---

AgS2O6F2
Space group P2_1/c (No. 14), 44 atoms in the conventional cell
Cell: a = 10.091 Å, b = 7.682 Å, c = 8.828 Å, β = 113.17 °
Ag ×2 at 0.5000 0.5000 0.0000; neighbours 6 O at 2.12–2.55 Å
Ag ×2 at 0.0000 0.5000 0.5000; neighbours 6 O at 2.11–2.50 Å
S ×4 at 0.3523 0.7201 0.6696; neighbours 3 O at 1.42–1.45 Å, 1 F at 1.55 Å
S ×4 at 0.8429 0.7680 0.2048; neighbours 3 O at 1.42–1.46 Å, 1 F at 1.54 Å
O ×4 at 0.4738 0.7049 0.8276; neighbours 1 S at 1.45 Å, 1 Ag at 2.13 Å
O ×4 at 0.3531 0.8837 0.5884; neighbours 1 S at 1.45 Å, 1 Ag at 2.12 Å
O ×4 at 0.2160 0.6752 0.6702; neighbours 1 S at 1.42 Å, 1 Ag at 2.50 Å
O ×4 at 0.9702 0.6639 0.2968; neighbours 1 S at 1.46 Å, 1 Ag at 2.11 Å
O ×4 at 0.8512 0.8404 0.0574; neighbours 1 S at 1.45 Å, 1 Ag at 2.15 Å
O ×4 at 0.7078 0.6924 0.1811; neighbours 1 S at 1.42 Å, 1 Ag at 2.55 Å
F ×4 at 0.3854 0.5827 0.5611; neighbours 1 S at 1.55 Å
F ×4 at 0.8583 0.9275 0.3167; neighbours 1 S at 1.54 Å
Volume 157.3 Å³ per formula unit, formation energy -341 kcal/mol

---

Fe3Si
Space group Fm-3m (No. 225), 16 atoms in the conventional cell
Cell: a = 5.609 Å
Fe ×8 at 0.7500 0.2500 0.2500; neighbours 4 Si at 2.43 Å, 10 Fe at 2.43–2.80 Å
Fe ×4 at 0.5000 0.0000 0.0000; neighbours 8 Fe at 2.43 Å, 6 Si at 2.80 Å
Si ×4 at 0.0000 0.5000 0.5000; neighbours 14 Fe at 2.43–2.80 Å
Volume 44.1 Å³ per formula unit, formation energy -21 kcal/mol
Same arrangement of atoms: Sr3Mo, Yb3Pm, Yb3W, Yb3Re

---

Rb2HgCrF6
Space group Fm-3m (No. 225), 40 atoms in the conventional cell
Cell: a = 8.777 Å
Rb ×8 at 0.7500 0.7500 0.7500; neighbours 12 F at 3.12 Å
Cr ×4 at 0.5000 0.0000 0.0000; neighbours 6 F at 1.91 Å
Hg ×4 at 0.0000 0.0000 0.0000; neighbours 6 F at 2.48 Å
F ×24 at 0.0000 0.0000 0.7176; neighbours 1 Cr at 1.91 Å, 1 Hg at 2.48 Å, 4 Rb at 3.12 Å
Volume 169.1 Å³ per formula unit, formation energy -590 kcal/mol
Same arrangement of atoms: K2YInCl6, Rb2TlCuF6, Sr2YVO6, Cs2TlRhF6

---

RbK5Zn4Sn5S17
Space group I-4 (No. 82), 64 atoms in the conventional cell
Cell: a = 13.739 Å, c = 9.372 Å
K ×8 at 0.2508 0.7767 0.9995; neighbours 7 S at 3.13–3.45 Å
K ×2 at 0.0000 0.0000 0.5000; neighbours 8 S at 3.37 Å
Rb ×2 at 0.5000 0.0000 0.2500; neighbours 8 S at 3.73–3.84 Å
Zn ×8 at 0.8609 0.9920 0.1433; neighbours 4 S at 2.33–2.35 Å
Sn ×2 at 0.5000 0.0000 0.7500; neighbours 4 S at 2.40 Å
Sn ×8 at 0.0120 0.7746 0.2270; neighbours 4 S at 2.36–2.44 Å
S ×8 at 0.8501 0.1301 0.2879; neighbours 1 Zn at 2.34 Å, 1 Sn at 2.37 Å, 3 K at 3.14–3.37 Å
S ×8 at 0.8648 0.8535 0.2870; neighbours 1 Zn at 2.33 Å, 1 Sn at 2.36 Å, 3 K at 3.13–3.39 Å
S ×2 at 0.0000 0.0000 0.0000; neighbours 4 Zn at 2.34 Å
S ×8 at 0.9809 0.2837 0.9892; neighbours 1 Zn at 2.35 Å, 1 Sn at 2.37 Å, 2 K at 3.29–3.36 Å, 1 Rb at 3.73 Å
S ×8 at 0.3593 0.0225 0.6022; neighbours 2 Sn at 2.40–2.44 Å, 1 K at 3.45 Å, 1 Rb at 3.84 Å
Volume 884.5 Å³ per formula unit, formation energy -732 kcal/mol

---

Mg16LuAl12
Space group R3m (No. 160), 87 atoms in the conventional cell
Cell: a = 15.023 Å, c = 8.855 Å
Lu ×3 at 0.6667 0.3333 0.9626; neighbours 7 Mg at 3.07–3.55 Å, 9 Al at 3.18–3.22 Å
Mg ×9 at 0.5611 0.7805 0.7833; neighbours 7 Mg at 3.04–3.52 Å, 6 Al at 3.05–3.10 Å
Mg ×9 at 0.7328 0.8664 0.5503; neighbours 5 Al at 2.83–3.19 Å, 7 Mg at 3.04–3.24 Å, 1 Lu at 3.55 Å
Mg ×3 at 0.3333 0.6667 0.6682; neighbours 3 Mg at 3.13 Å, 12 Al at 3.18–3.21 Å, 1 Lu at 3.30 Å
Mg ×9 at 0.8862 0.4431 0.8352; neighbours 5 Al at 2.81–3.11 Å, 1 Lu at 3.07 Å, 7 Mg at 3.11–3.41 Å
Mg ×18 at 0.6931 0.9943 0.3057; neighbours 5 Al at 2.92–3.27 Å, 8 Mg at 3.04–3.52 Å
Al ×9 at 0.2115 0.6058 0.9793; neighbours 3 Al at 2.67–2.74 Å, 8 Mg at 2.83–3.27 Å, 1 Lu at 3.22 Å
Al ×9 at 0.7575 0.8788 0.0685; neighbours 3 Al at 2.67–2.76 Å, 8 Mg at 2.81–3.21 Å
Al ×18 at 0.5154 0.8470 0.4809; neighbours 3 Al at 2.68–2.76 Å, 7 Mg at 2.92–3.19 Å, 1 Lu at 3.18 Å
Volume 576.9 Å³ per formula unit, formation energy -46 kcal/mol
Same arrangement of atoms: Mg16TiAl12